Relaxed crystal structure (computed, ±0.03 eV per atom)

### Sr8MgMn6O20
Space group P1 (No. 1), 35 atoms in the conventional cell
Cell: a = 5.470 Å, b = 6.625 Å, c = 13.460 Å, α = 90.95 °, β = 92.05 °, γ = 112.05 °
Sr ×1 at 0.2226 0.4681 0.1526; neighbours 9 O at 2.48–2.80 Å
Sr ×1 at 0.6921 0.4614 0.9524; neighbours 9 O at 2.38–3.32 Å
Sr ×1 at 0.7486 0.4871 0.3844; neighbours 10 O at 2.50–3.10 Å
Sr ×1 at 0.2815 0.5346 0.5842; neighbours 10 O at 2.40–3.34 Å
Sr ×1 at 0.0251 0.9566 0.6135; neighbours 9 O at 2.39–3.06 Å
Sr ×1 at 0.0222 0.0620 0.3544; neighbours 10 O at 2.43–3.09 Å
Sr ×1 at 0.4854 0.0393 0.1573; neighbours 9 O at 2.43–2.77 Å
Sr ×1 at 0.6121 0.9341 0.7926; neighbours 6 O at 2.33–2.57 Å
Mg ×1 at 0.2732 0.8137 0.9439; neighbours 5 O at 1.89–2.54 Å
Mn ×1 at 0.6809 0.2880 0.6467; neighbours 6 O at 1.76–2.15 Å, 1 Mn at 2.60 Å
Mn ×1 at 0.3714 0.7494 0.3495; neighbours 6 O at 1.80–2.05 Å, 1 Mn at 2.51 Å
Mn ×1 at 0.8483 0.7339 0.1573; neighbours 6 O at 1.84–2.03 Å, 1 Mn at 2.74 Å
Mn ×1 at 0.1787 0.2855 0.8400; neighbours 5 O at 1.87–2.09 Å
Mn ×1 at 0.5290 0.0238 0.4917; neighbours 6 O at 1.85–1.95 Å, 2 Mn at 2.51–2.60 Å
Mn ×1 at 0.9097 0.0254 0.0088; neighbours 6 O at 1.87–2.56 Å, 1 Mn at 2.74 Å
O ×1 at 0.4729 0.2555 0.7538; neighbours 2 Mn at 1.83–2.08 Å, 4 Sr at 2.57–3.34 Å
O ×1 at 0.1062 0.7559 0.2605; neighbours 2 Mn at 1.86–1.91 Å, 4 Sr at 2.56–2.74 Å
O ×1 at 0.6119 0.7606 0.2526; neighbours 2 Mn at 1.87–1.91 Å, 4 Sr at 2.55–2.83 Å
O ×1 at 0.9588 0.2486 0.7183; neighbours 2 Mn at 1.87–1.95 Å, 3 Sr at 2.49–2.79 Å
O ×1 at 0.1819 0.8017 0.4588; neighbours 2 Mn at 1.93–1.95 Å, 4 Sr at 2.61–2.65 Å
O ×1 at 0.4101 0.2388 0.5361; neighbours 2 Mn at 1.87–2.00 Å, 4 Sr at 2.40–3.09 Å
O ×1 at 0.1611 0.2989 0.9820; neighbours 2 Mn at 1.87–1.92 Å, 3 Sr at 2.49–3.15 Å
O ×1 at 0.0855 0.7335 0.0611; neighbours 2 Mn at 1.87–2.56 Å, 1 Mg at 1.89 Å, 3 Sr at 2.48–2.64 Å
O ×1 at 0.8627 0.2307 0.5203; neighbours 2 Mn at 1.85–2.10 Å, 4 Sr at 2.53–2.79 Å
O ×1 at 0.6396 0.7949 0.4525; neighbours 2 Mn at 1.90 Å, 4 Sr at 2.50–2.86 Å
O ×1 at 0.6300 0.7581 0.0525; neighbours 2 Mn at 1.86–1.97 Å, 3 Sr at 2.50–2.75 Å, 1 Mg at 2.54 Å
O ×1 at 0.5931 0.0803 0.9602; neighbours 1 Mg at 1.97 Å, 1 Mn at 1.99 Å, 3 Sr at 2.38–2.73 Å
O ×1 at 0.8102 0.5734 0.6358; neighbours 1 Mn at 1.76 Å, 3 Sr at 2.39–2.86 Å
O ×1 at 0.2365 0.4560 0.3520; neighbours 1 Mn at 1.80 Å, 5 Sr at 2.43–3.15 Å
O ×1 at 0.0016 0.0641 0.1542; neighbours 2 Mn at 1.99–2.03 Å, 4 Sr at 2.49–2.77 Å
O ×1 at 0.0321 0.9548 0.8710; neighbours 2 Mn at 2.09 Å, 1 Mg at 2.11 Å, 2 Sr at 2.45–3.32 Å
O ×1 at 0.5114 0.9408 0.6233; neighbours 2 Mn at 1.86–2.15 Å, 4 Sr at 2.33–2.78 Å
O ×1 at 0.6977 0.4340 0.1547; neighbours 1 Mn at 1.84 Å, 5 Sr at 2.43–3.10 Å
O ×1 at 0.3145 0.5901 0.8497; neighbours 1 Mn at 1.87 Å, 1 Mg at 2.02 Å, 2 Sr at 2.41–2.84 Å
O ×1 at 0.5271 0.0831 0.3531; neighbours 2 Mn at 1.91–2.05 Å, 4 Sr at 2.51–2.76 Å
Volume 451.6 Å³ per formula unit, formation energy -90.52 eV per formula unit